## Crystal structures (calculated, from a machine-learned potential, ±1.2 kcal/mol per atom)

### Na6NiO4
Space group Pmmn (No. 59), 22 atoms in the conventional cell, origin choice 2
Cell: a = 7.321 Å, b = 7.433 Å, c = 5.352 Å
Na ×2 at 0.2500 0.7500 0.1565; neighbours 4 O at 2.25–2.36 Å
Na ×2 at 0.2500 0.7500 0.6560; neighbours 4 O at 2.24–2.37 Å
Na ×8 at 0.5378 0.9629 0.2488; neighbours 4 O at 2.33–2.35 Å
Ni ×2 at 0.7500 0.7500 0.7462; neighbours 4 O at 2.03–2.06 Å
O ×4 at 0.2500 0.0016 0.4247; neighbours 1 Ni at 2.06 Å, 6 Na at 2.24–2.36 Å
O ×4 at 0.9934 0.7500 0.9264; neighbours 1 Ni at 2.03 Å, 6 Na at 2.25–2.37 Å
Volume 145.6 Å³ per formula unit, formation energy −344 kcal/mol

### Sb3O7F
Space group Cmmm (No. 65), 22 atoms in the conventional cell
Cell: a = 6.347 Å, b = 10.735 Å, c = 3.750 Å
Sb ×2 at 0.0000 0.0000 0.0000; neighbours 6 O at 1.88–1.99 Å
Sb ×4 at 0.5000 0.8042 0.0000; neighbours 6 O at 1.88–2.08 Å, 1 F at 2.10 Å
O ×8 at 0.1907 0.8534 0.0000; neighbours 3 Sb at 1.99–2.08 Å
O ×2 at 0.0000 0.0000 0.5000; neighbours 2 Sb at 1.88 Å
O ×4 at 0.5000 0.8196 0.5000; neighbours 2 Sb at 1.88 Å
F ×2 at 0.5000 0.0000 0.0000; neighbours 2 Sb at 2.10 Å
Volume 127.8 Å³ per formula unit, formation energy −395 kcal/mol

### Cu6As4S9
Space group P1 (No. 1), 38 atoms in the conventional cell
Cell: a = 9.047 Å, b = 9.061 Å, c = 9.825 Å, α = 107.64 °, β = 90.13 °, γ = 109.44 °
Cu ×1 at 0.5106 0.6045 0.9865; neighbours 4 S at 2.30–2.32 Å
Cu ×1 at 0.1991 0.7207 0.6029; neighbours 4 S at 2.29–2.32 Å
Cu ×1 at 0.3343 0.0338 0.3875; neighbours 4 S at 2.29–2.33 Å
Cu ×1 at 0.6562 0.0745 0.1935; neighbours 4 S at 2.30–2.32 Å
Cu ×1 at 0.6091 0.9117 0.7974; neighbours 4 S at 2.29–2.31 Å
Cu ×1 at 0.9413 0.8352 0.1928; neighbours 4 S at 2.27–2.32 Å
Cu ×1 at 0.0557 0.2798 0.3966; neighbours 4 S at 2.29–2.34 Å
Cu ×1 at 0.1697 0.5544 0.1802; neighbours 4 S at 2.28–2.32 Å
Cu ×1 at 0.1057 0.4091 0.7934; neighbours 4 S at 2.29–2.32 Å
Cu ×1 at 0.9646 0.9624 0.6042; neighbours 4 S at 2.28–2.32 Å
Cu ×1 at 0.7556 0.3668 0.9865; neighbours 4 S at 2.29 Å
Cu ×1 at 0.5820 0.7622 0.4119; neighbours 4 S at 2.27–2.34 Å
As ×1 at 0.8205 0.5389 0.4208; neighbours 3 S at 2.21–2.42 Å
As ×1 at 0.7174 0.2349 0.5747; neighbours 3 S at 2.21–2.40 Å
As ×1 at 0.8561 0.6573 0.7933; neighbours 3 S at 2.20–2.33 Å
As ×1 at 0.4999 0.4824 0.5882; neighbours 3 S at 2.20–2.38 Å
As ×1 at 0.3569 0.1570 0.7940; neighbours 3 S at 2.20–2.34 Å
As ×1 at 0.2751 0.9031 0.0107; neighbours 3 S at 2.22–2.39 Å
As ×1 at 0.4109 0.3197 0.1832; neighbours 3 S at 2.20–2.36 Å
As ×1 at 0.0434 0.1275 0.0122; neighbours 3 S at 2.22–2.39 Å
S ×1 at 0.4510 0.7072 0.5986; neighbours 1 As at 2.20 Å, 3 Cu at 2.28–2.32 Å
S ×1 at 0.7739 0.6291 0.9976; neighbours 1 As at 2.20 Å, 3 Cu at 2.30–2.32 Å
S ×1 at 0.8349 0.7744 0.3889; neighbours 1 As at 2.21 Å, 3 Cu at 2.27–2.29 Å
S ×1 at 0.5781 0.0094 0.3987; neighbours 1 As at 2.21 Å, 3 Cu at 2.29–2.32 Å
S ×1 at 0.9110 0.0750 0.1917; neighbours 1 As at 2.22 Å, 3 Cu at 2.28–2.31 Å
S ×1 at 0.0026 0.3497 0.9914; neighbours 1 As at 2.23 Å, 3 Cu at 2.28 Å
S ×1 at 0.8677 0.9223 0.8097; neighbours 2 Cu at 2.28–2.31 Å, 2 As at 2.32–2.39 Å
S ×1 at 0.1851 0.8169 0.1930; neighbours 1 As at 2.22 Å, 3 Cu at 2.27–2.30 Å
S ×1 at 0.3620 0.4105 0.7776; neighbours 2 Cu at 2.31 Å, 2 As at 2.34–2.38 Å
S ×1 at 0.2250 0.9785 0.5887; neighbours 1 As at 2.20 Å, 3 Cu at 2.32 Å
S ×1 at 0.0617 0.5325 0.3905; neighbours 1 As at 2.22 Å, 3 Cu at 2.29–2.32 Å
S ×1 at 0.9531 0.2085 0.5918; neighbours 1 As at 2.23 Å, 3 Cu at 2.29 Å
S ×1 at 0.1182 0.6739 0.8121; neighbours 2 Cu at 2.30–2.31 Å, 2 As at 2.33–2.39 Å
S ×1 at 0.6151 0.1624 0.7797; neighbours 2 Cu at 2.31 Å, 2 As at 2.33–2.40 Å
S ×1 at 0.4270 0.5721 0.2000; neighbours 1 As at 2.20 Å, 3 Cu at 2.28–2.34 Å
S ×1 at 0.5050 0.8610 0.9981; neighbours 1 As at 2.23 Å, 3 Cu at 2.29–2.31 Å
S ×1 at 0.6702 0.3346 0.2003; neighbours 2 Cu at 2.30 Å, 2 As at 2.31–2.42 Å
S ×1 at 0.3161 0.2840 0.3991; neighbours 2 Cu at 2.30–2.34 Å, 2 As at 2.33–2.36 Å
Volume 359.5 Å³ per formula unit, formation energy −130 kcal/mol

### Pr4AsBrO8
Space group P4_2/m (No. 84), 56 atoms in the conventional cell
Cell: a = 8.294 Å, c = 13.144 Å
Pr ×8 at 0.0143 0.2455 0.1676; neighbours 7 O at 2.31–3.07 Å, 1 Br at 3.39 Å
Pr ×8 at 0.7541 0.4817 0.3324; neighbours 6 O at 2.31–2.53 Å, 1 Br at 3.34 Å
As ×4 at 0.0421 0.2517 0.5000; neighbours 4 O at 1.67–1.69 Å
Br ×4 at 0.5564 0.2532 0.5000; neighbours 4 Pr at 3.34–3.39 Å
O ×2 at 0.0000 0.0000 0.2500; neighbours 4 Pr at 2.31 Å
O ×2 at 0.5000 0.5000 0.2500; neighbours 4 Pr at 2.37 Å
O ×8 at 0.7423 0.2495 0.2289; neighbours 4 Pr at 2.31–2.40 Å
O ×4 at 0.0000 0.5000 0.2379; neighbours 4 Pr at 2.31–2.39 Å
O ×4 at 0.1621 0.0864 0.5000; neighbours 1 As at 1.69 Å, 2 Pr at 2.46 Å
O ×4 at 0.1623 0.4168 0.5000; neighbours 1 As at 1.69 Å, 2 Pr at 2.46 Å
O ×8 at 0.9280 0.2517 0.3950; neighbours 1 As at 1.67 Å, 3 Pr at 2.53–3.07 Å
Volume 226.0 Å³ per formula unit, formation energy −1041 kcal/mol

### KMg6Mo
Space group P4/mmm (No. 123), 8 atoms in the conventional cell
Cell: a = 6.593 Å, c = 4.320 Å
K ×1 at 0.5000 0.5000 0.5000; neighbours 12 Mg at 3.30–3.43 Å, 2 K at 4.32 Å
Mg ×2 at 0.5000 0.0000 0.5000; neighbours 8 Mg at 3.20 Å, 2 K at 3.30 Å, 2 Mo at 3.30 Å
Mg ×4 at 0.2143 0.7857 0.0000; neighbours 6 Mg at 2.83–3.20 Å, 2 Mo at 2.94 Å, 2 K at 3.43 Å
Mo ×1 at 0.0000 0.0000 0.5000; neighbours 12 Mg at 2.94–3.30 Å
Volume 187.8 Å³ per formula unit, formation energy 64 kcal/mol

### Ca4MgAl2Si3O14
Space group P1 (No. 1), 24 atoms in the conventional cell
Cell: a = 5.012 Å, b = 7.721 Å, c = 7.755 Å, α = 90.14 °, β = 90.30 °, γ = 90.42 °
Ca ×1 at 0.4767 0.6768 0.1672; neighbours 8 O at 2.32–3.06 Å
Ca ×1 at 0.5004 0.8282 0.6441; neighbours 8 O at 2.39–2.77 Å
Ca ×1 at 0.5016 0.3341 0.8369; neighbours 8 O at 2.27–2.74 Å
Ca ×1 at 0.5103 0.1475 0.3236; neighbours 8 O at 2.35–3.06 Å
Mg ×1 at 0.9989 0.4990 0.5049; neighbours 4 O at 1.89–1.94 Å
Al ×1 at 0.0056 0.0005 0.9944; neighbours 4 O at 1.73–1.77 Å
Al ×1 at 0.0452 0.8629 0.3555; neighbours 4 O at 1.71–1.77 Å
Si ×1 at 0.9397 0.6453 0.8650; neighbours 4 O at 1.59–1.67 Å
Si ×1 at 0.0615 0.1413 0.6463; neighbours 4 O at 1.60–1.65 Å
Si ×1 at 0.9511 0.3546 0.1385; neighbours 4 O at 1.60–1.67 Å
O ×1 at 0.8232 0.5092 0.0140; neighbours 2 Si at 1.67 Å, 2 Ca at 2.48–2.50 Å
O ×1 at 0.1856 0.0138 0.5004; neighbours 1 Si at 1.63 Å, 1 Al at 1.76 Å, 2 Ca at 2.37–2.41 Å
O ×1 at 0.7043 0.8672 0.3546; neighbours 1 Al at 1.71 Å, 3 Ca at 2.35–2.49 Å
O ×1 at 0.2574 0.6493 0.8646; neighbours 1 Si at 1.59 Å, 3 Ca at 2.51–2.74 Å
O ×1 at 0.7427 0.1364 0.6523; neighbours 1 Si at 1.60 Å, 3 Ca at 2.42–2.80 Å
O ×1 at 0.2690 0.3533 0.1291; neighbours 1 Si at 1.60 Å, 3 Ca at 2.51–2.71 Å
O ×1 at 0.2139 0.6770 0.4117; neighbours 1 Al at 1.73 Å, 1 Mg at 1.89 Å, 2 Ca at 2.32–2.57 Å
O ×1 at 0.8007 0.8282 0.9223; neighbours 1 Si at 1.64 Å, 1 Al at 1.76 Å, 2 Ca at 2.62–2.76 Å
O ×1 at 0.2049 0.3251 0.6144; neighbours 1 Si at 1.61 Å, 1 Mg at 1.90 Å, 2 Ca at 2.27–3.06 Å
O ×1 at 0.8079 0.1785 0.0586; neighbours 1 Si at 1.65 Å, 1 Al at 1.77 Å, 2 Ca at 2.56–2.60 Å
O ×1 at 0.8093 0.3835 0.3207; neighbours 1 Si at 1.60 Å, 1 Mg at 1.92 Å, 2 Ca at 2.35–3.06 Å
O ×1 at 0.2052 0.0704 0.8243; neighbours 1 Si at 1.65 Å, 1 Al at 1.74 Å, 2 Ca at 2.51–2.77 Å
O ×1 at 0.7829 0.5856 0.6925; neighbours 1 Si at 1.61 Å, 1 Mg at 1.94 Å, 2 Ca at 2.39–2.65 Å
O ×1 at 0.2020 0.9322 0.1642; neighbours 2 Al at 1.73–1.77 Å, 2 Ca at 2.41–2.57 Å
Volume 300.1 Å³ per formula unit, formation energy −1882 kcal/mol